Crystal structures (computed, from a machine-learned potential, ±5 kJ/mol per atom)

### Cs2AgCeBr6
Space group Fm-3m (No. 225), 40 atoms in the conventional cell
Cell: a = 11.325 Å
Cs ×8 at 0.7500 0.7500 0.7500; neighbours 12 Br at 4.00 Å
Ce ×4 at 0.5000 0.0000 0.0000; neighbours 6 Br at 2.86 Å
Ag ×4 at 0.0000 0.5000 0.5000; neighbours 6 Br at 2.80 Å
Br ×24 at 0.7473 0.0000 0.5000; neighbours 1 Ag at 2.80 Å, 1 Ce at 2.86 Å, 4 Cs at 4.00 Å
Volume 363.1 Å³ per formula unit, formation energy -1769 kJ/mol
Same arrangement of atoms: Cs2NaUCl6, K2AgDyCl6, Cs2NaTbF6, Cs2LiNdCl6

### Na3LaHf3P6O24
Space group P1 (No. 1), 111 atoms in the conventional cell
Cell: a = 8.859 Å, b = 8.918 Å, c = 22.694 Å, α = 89.88 °, β = 89.94 °, γ = 60.23 °
Na: neighbours 5 to 8 O at 2.28–3.01 Å
La: neighbours 6 to 7 O at 2.24–2.90 Å
Hf: neighbours 6 O at 2.00–2.15 Å
P: neighbours 4 O at 1.50–1.56 Å
O: neighbours 1 P at 1.50–1.56 Å, 0 to 1 La at 2.24–2.90 Å, 0 to 2 Na at 2.28–3.01 Å, 0 to 1 Hf at 2.00–2.15 Å
Volume 518.7 Å³ per formula unit, formation energy -10819 kJ/mol

### Fe6BiP6O26
Space group Pm (No. 6), 39 atoms in the conventional cell
Cell: a = 7.422 Å, b = 6.269 Å, c = 10.258 Å, β = 100.56 °
Fe ×1 at 0.2258 0.0000 0.5649; neighbours 5 O at 1.89–2.01 Å
Fe ×1 at 0.7885 0.5000 0.4436; neighbours 5 O at 1.84–1.97 Å
Fe ×2 at 0.0053 0.7394 0.9933; neighbours 6 O at 1.89–2.13 Å
Fe ×1 at 0.6420 0.0000 0.7982; neighbours 6 O at 1.77–2.23 Å
Fe ×1 at 0.3543 0.5000 0.1972; neighbours 6 O at 1.86–2.19 Å
Bi ×1 at 0.6500 0.0000 0.1905; neighbours 7 O at 2.25–2.61 Å
P ×1 at 0.3136 0.0000 0.8908; neighbours 4 O at 1.51–1.56 Å
P ×1 at 0.6822 0.5000 0.1136; neighbours 4 O at 1.51–1.55 Å
P ×1 at 0.7829 0.0000 0.5156; neighbours 4 O at 1.51–1.55 Å
P ×1 at 0.2303 0.5000 0.4874; neighbours 4 O at 1.52–1.55 Å
P ×1 at 0.2531 0.0000 0.2357; neighbours 4 O at 1.49–1.55 Å
P ×1 at 0.7273 0.5000 0.7644; neighbours 4 O at 1.51–1.57 Å
O ×2 at 0.2069 0.8010 0.9113; neighbours 1 P at 1.51 Å, 1 Fe at 1.89 Å
O ×2 at 0.7898 0.2972 0.0905; neighbours 1 P at 1.54 Å, 1 Fe at 2.05 Å, 1 Bi at 2.45 Å
O ×1 at 0.6485 0.0000 0.6099; neighbours 1 P at 1.51 Å, 1 Fe at 1.94 Å
O ×1 at 0.3504 0.5000 0.3815; neighbours 1 P at 1.53 Å, 1 Fe at 1.90 Å
O ×1 at 0.3676 0.0000 0.7520; neighbours 1 P at 1.55 Å, 2 Fe at 2.00 Å
O ×1 at 0.6533 0.5000 0.2591; neighbours 1 P at 1.55 Å, 2 Fe at 1.97–2.19 Å
O ×1 at 0.0789 0.0000 0.1261; neighbours 1 P at 1.55 Å, 2 Fe at 2.13 Å
O ×1 at 0.9118 0.5000 0.8677; neighbours 1 P at 1.57 Å, 2 Fe at 2.02 Å
O ×1 at 0.2001 0.0000 0.3688; neighbours 1 P at 1.49 Å, 1 Fe at 1.99 Å
O ×1 at 0.7703 0.5000 0.6260; neighbours 1 P at 1.51 Å, 1 Fe at 1.90 Å
O ×1 at 0.8643 0.0000 0.8960; neighbours 3 Fe at 1.77–2.09 Å
O ×1 at 0.1185 0.5000 0.0965; neighbours 3 Fe at 1.86–1.94 Å
O ×1 at 0.5093 0.0000 0.9769; neighbours 1 P at 1.56 Å, 1 Fe at 2.23 Å, 1 Bi at 2.25 Å
O ×1 at 0.4866 0.5000 0.0406; neighbours 1 P at 1.51 Å, 1 Fe at 2.03 Å
O ×2 at 0.3809 0.1851 0.2105; neighbours 1 P at 1.55 Å, 1 Fe at 1.99 Å, 1 Bi at 2.35 Å
O ×2 at 0.6236 0.6982 0.7956; neighbours 1 P at 1.53 Å, 1 Fe at 1.90 Å
O ×1 at 0.9796 0.0000 0.5911; neighbours 1 P at 1.52 Å, 1 Fe at 1.89 Å
O ×1 at 0.0273 0.5000 0.4165; neighbours 1 P at 1.55 Å, 1 Fe at 1.84 Å
O ×2 at 0.7452 0.8093 0.4185; neighbours 1 P at 1.55 Å, 1 Fe at 1.97 Å, 1 Bi at 2.61 Å
O ×2 at 0.2696 0.3001 0.5720; neighbours 1 P at 1.52 Å, 1 Fe at 1.91 Å
Volume 469.2 Å³ per formula unit, formation energy -7823 kJ/mol

### CsAsSe2
Space group P2_1/c (No. 14), 32 atoms in the conventional cell
Cell: a = 7.072 Å, b = 14.668 Å, c = 11.125 Å, β = 114.90 °
Cs ×4 at 0.7145 0.1064 0.9336; neighbours 9 Se at 3.59–4.28 Å
Cs ×4 at 0.1869 0.2981 0.0442; neighbours 8 Se at 3.62–3.84 Å
As ×4 at 0.0378 0.5088 0.8312; neighbours 3 Se at 2.31–2.46 Å
As ×4 at 0.4177 0.9406 0.6597; neighbours 3 Se at 2.32–2.44 Å
Se ×4 at 0.8329 0.9069 0.1471; neighbours 1 As at 2.31 Å, 5 Cs at 3.59–3.84 Å
Se ×4 at 0.7820 0.8974 0.7494; neighbours 2 As at 2.42–2.46 Å, 4 Cs at 3.62–3.83 Å
Se ×4 at 0.3170 0.8229 0.7594; neighbours 1 As at 2.32 Å, 4 Cs at 3.66–3.79 Å
Se ×4 at 0.6895 0.1208 0.5630; neighbours 2 As at 2.43 Å, 4 Cs at 3.67–4.28 Å
Volume 130.9 Å³ per formula unit, formation energy -290 kJ/mol

### CaSn2O4
Space group Imma (No. 74), 28 atoms in the conventional cell
Cell: a = 6.201 Å, b = 7.525 Å, c = 9.050 Å
Ca ×4 at 0.5000 0.5000 0.5000; neighbours 6 O at 2.31–2.42 Å
Sn ×4 at 0.0000 0.7500 0.3683; neighbours 4 O at 2.09–2.63 Å
Sn ×4 at 0.7500 0.7500 0.7500; neighbours 6 O at 2.06–2.09 Å
O ×8 at 0.2551 0.2500 0.4814; neighbours 2 Sn at 2.09 Å, 2 Ca at 2.42 Å
O ×8 at 0.5000 0.4312 0.2510; neighbours 3 Sn at 2.06–2.63 Å, 1 Ca at 2.31 Å
Volume 105.6 Å³ per formula unit, formation energy -1468 kJ/mol

### Mg16PmAl12
Space group R3m (No. 160), 87 atoms in the conventional cell
Cell: a = 15.083 Å, c = 8.887 Å
Pm ×3 at 0.6667 0.3333 0.7060; neighbours 7 Mg at 3.10–3.55 Å, 9 Al at 3.23 Å
Mg ×9 at 0.4440 0.8879 0.1667; neighbours 5 Al at 2.79–3.16 Å, 1 Pm at 3.10 Å, 7 Mg at 3.10–3.41 Å
Mg ×3 at 0.6667 0.3333 0.3296; neighbours 3 Mg at 3.15 Å, 12 Al at 3.16–3.22 Å, 1 Pm at 3.35 Å
Mg ×9 at 0.1142 0.2285 0.8832; neighbours 5 Mg at 3.05–3.41 Å, 6 Al at 3.05–3.11 Å
Mg ×9 at 0.1998 0.3996 0.1163; neighbours 5 Al at 2.85–3.18 Å, 7 Mg at 3.05–3.26 Å, 1 Pm at 3.55 Å
Mg ×18 at 0.3652 0.0263 0.0276; neighbours 4 Al at 2.92–3.19 Å, 7 Mg at 3.05–3.16 Å
Al ×9 at 0.6055 0.2111 0.0232; neighbours 3 Al at 2.66–2.77 Å, 6 Mg at 2.85–3.16 Å, 1 Pm at 3.24 Å
Al ×9 at 0.2122 0.4244 0.5985; neighbours 3 Al at 2.66–2.76 Å, 8 Mg at 2.79–3.22 Å
Al ×18 at 0.3356 0.8503 0.8504; neighbours 3 Al at 2.70–2.80 Å, 7 Mg at 2.92–3.22 Å, 1 Pm at 3.23 Å
Volume 583.6 Å³ per formula unit, formation energy -222 kJ/mol
Same arrangement of atoms: Mg16TbAl12, Mg16PrAl12, Mg16GdAl12, Mg16NdAl12